Mixtures of solids and their lowest-energy products at 0 K (calculated)

NbI5 + SiI4: no products of lower energy found
AsBr3 + ZnBr2: no products of lower energy found
CsF + NdF3: no products of lower energy found
PbTe + GeTe: no products of lower energy found
ScF3 + PuF4: no products of lower energy found
ZnF2 + Ru: no products of lower energy found
RhI3 + 2 Al = AlI3 + RhAl   -391 ± 11 kJ/mol
4 GeBr2 + 4 Hg = 3 Ge + GeBr4 + 2 Hg2Br2   -59 ± 30 kJ/mol
DyI3 + TlI3: no products of lower energy found
3 Ag2S + 2 Bi = 6 Ag + Bi2S3   -55 ± 40 kJ/mol

GdN + Tm ⟶ Gd + TmN   -10 ± 6 kcal/mol
MgCl2 + TiCl4: no products of lower energy found
EuI2 + Pm: no products of lower energy found
3 GeTe + 3 K2Te ⟶ Ge + 2 K3GeTe3   -46 ± 13 kcal/mol
BaCl2 + Ac: no products of lower energy found
InI3 + Nd ⟶ In + NdI3   -88 ± 2 kcal/mol

SrBr2 + Pm: no products of lower energy found
RuF3 + ZnF2: no products of lower energy found